# Crystal structures (calculated, from a machine-learned potential, ±0.03 eV/atom)

Mn5SnO12
Space group C2/m (No. 12), 36 atoms in the conventional cell
Cell: a = 5.042 Å, b = 8.766 Å, c = 9.058 Å, β = 90.22 °
Mn ×4 at 0.0000 0.8332 0.0000
Mn ×4 at 0.5000 0.8333 0.5000
Mn ×2 at 0.5000 0.0000 0.0000
Sn ×2 at 0.5000 0.5000 0.5000
O ×8 at 0.1777 0.8228 0.6087
O ×8 at 0.1659 0.6665 0.8982
O ×4 at 0.8348 0.0000 0.1027
O ×4 at 0.1457 0.5000 0.6090
Volume 200.2 Å³ per formula unit, formation energy -1.726 eV/atom

Mn3Sn3Te2O16
Space group Cm (No. 8), 48 atoms in the conventional cell
Cell: a = 10.868 Å, b = 6.079 Å, c = 9.108 Å, β = 91.46 °
Mn ×2 at 0.6680 0.5000 0.7963
Mn ×4 at 0.5868 0.7530 0.2983
Sn ×4 at 0.9137 0.2526 0.7941
Sn ×2 at 0.8339 0.0000 0.2904
Te ×2 at 0.8288 0.5000 0.5101
Te ×2 at 0.6626 0.0000 0.0174
O ×4 at 0.9058 0.2738 0.3975
O ×2 at 0.9734 0.5000 0.6462
O ×2 at 0.8427 0.5000 0.9058
O ×2 at 0.9927 0.0000 0.7000
O ×2 at 0.5059 0.5000 0.2119
O ×4 at 0.7675 0.2828 0.6425
O ×2 at 0.8137 0.0000 0.8976
O ×2 at 0.6773 0.5000 0.3982
O ×4 at 0.7421 0.7870 0.1435
O ×2 at 0.6665 0.0000 0.3917
O ×4 at 0.5860 0.7742 0.9038
O ×2 at 0.5321 0.0000 0.1595
Volume 300.8 Å³ per formula unit, formation energy -1.615 eV/atom

Sr5Mn5O13
Space group P4/m (No. 83), 23 atoms in the conventional cell
Cell: a = 8.583 Å, c = 3.803 Å
Sr ×1 at 0.0000 0.0000 0.5000
Sr ×4 at 0.3854 0.2178 0.5000
Mn ×1 at 0.5000 0.5000 0.0000
Mn ×4 at 0.0997 0.3045 0.0000
O ×1 at 0.5000 0.5000 0.5000
O ×4 at 0.0978 0.7858 0.0000
O ×4 at 0.4277 0.7111 0.0000
O ×4 at 0.9130 0.6649 0.5000
Volume 280.2 Å³ per formula unit, formation energy -2.612 eV/atom

SrMn7O12
Space group Im-3 (No. 204), 40 atoms in the conventional cell
Cell: a = 7.365 Å
Sr ×2 at 0.5000 0.5000 0.5000
Mn ×8 at 0.2500 0.7500 0.7500
Mn ×6 at 0.5000 0.5000 0.0000
O ×24 at 0.3197 0.5000 0.8116
Volume 199.7 Å³ per formula unit, formation energy -2.170 eV/atom

SrMn2O6
Space group P-62m (No. 189), 9 atoms in the conventional cell
Cell: a = 4.900 Å, c = 5.256 Å
Sr ×1 at 0.0000 0.0000 0.5000
Mn ×2 at 0.3333 0.6667 0.0000
O ×6 at 0.4429 0.0000 0.7812
Volume 109.3 Å³ per formula unit, formation energy -1.776 eV/atom

SrMnO3
Space group P6_3/mmc (No. 194), 20 atoms in the conventional cell
Cell: a = 5.427 Å, c = 9.041 Å
Sr ×2 at 0.6667 0.3333 0.7500
Sr ×2 at 0.0000 0.0000 0.0000
Mn ×4 at 0.6667 0.3333 0.3855
O ×6 at 0.5000 0.0000 0.0000
O ×6 at 0.3600 0.1800 0.2500
Volume 57.6 Å³ per formula unit, formation energy -2.560 eV/atom

Sr2Mn2O5
Space group P4/mmm (No. 123), 9 atoms in the conventional cell
Cell: a = 5.585 Å, c = 3.642 Å
Sr ×2 at 0.5000 0.0000 0.0000
Mn ×1 at 0.5000 0.5000 0.5000
Mn ×1 at 0.0000 0.0000 0.5000
O ×1 at 0.0000 0.0000 0.0000
O ×4 at 0.2633 0.2633 0.5000
Volume 113.6 Å³ per formula unit, formation energy -2.562 eV/atom

Sr12Mn6O23
Space group P-1 (No. 2), 41 atoms in the conventional cell
Cell: a = 8.471 Å, b = 8.643 Å, c = 8.648 Å, α = 76.74 °, β = 84.39 °, γ = 60.68 °
Sr ×2 at 0.9016 0.4169 0.3692
Sr ×2 at 0.4252 0.2402 0.9626
Sr ×2 at 0.5719 0.2495 0.5371
Sr ×2 at 0.0942 0.0803 0.1323
Sr ×2 at 0.2398 0.0812 0.7016
Sr ×2 at 0.2259 0.5868 0.2114
Mn ×1 at 0.0000 0.5000 0.0000
Mn ×2 at 0.6659 0.3338 0.1668
Mn ×2 at 0.3303 0.1685 0.3328
Mn ×1 at 0.0000 0.0000 0.5000
O ×2 at 0.8183 0.4317 0.0692
O ×2 at 0.1542 0.3301 0.1714
O ×2 at 0.2280 0.3483 0.4652
O ×2 at 0.7560 0.1669 0.0252
O ×2 at 0.5502 0.5266 0.2828
O ×2 at 0.1701 0.0799 0.4178
O ×2 at 0.4867 0.2621 0.2393
O ×2 at 0.4361 0.9867 0.2036
O ×1 at 0.5000 0.0000 0.5000
O ×2 at 0.8379 0.1633 0.3370
O ×2 at 0.8948 0.6847 0.1294
O ×2 at 0.8976 0.1830 0.6295
Volume 537.2 Å³ per formula unit, formation energy -2.765 eV/atom